Ternary oxides from PtO2 and oxides of the alkaline earth metals (computed, from a machine-learned potential, ±1.9 kcal/mol)

| element | reaction | reaction energy per formula unit formed (kcal/mol) |
| --- | --- | --- |
| Ca | CaO + PtO2 = CaPtO3 | -16 |
| Sr | SrO + PtO2 = SrPtO3 | 4 |
| Ba | BaO + PtO2 = BaPtO3 | -22 |


Ternary oxides from EuO and oxides of group 14 (±0.08 eV)

C: reaction CO2 + EuO = EuCO3; energy per formula unit of product -2.02 eV; change in volume -14.6 %. Si: reaction SiO2 + EuO = EuSiO3; energy per formula unit of product 0.12 eV; change in volume -31.0 %. Ge: reaction GeO2 + EuO = EuGeO3; energy per formula unit of product -0.70 eV; change in volume -9.8 %. Sn: reaction SnO2 + EuO = EuSnO3; energy per formula unit of product -0.61 eV; change in volume -4.1 %. Pb: reaction PbO2 + EuO = PbEuO3; energy per formula unit of product -0.25 eV; change in volume 1.3 %.


Crystal structures (±0.05 eV per atom)

### LaBi2TaO7
Space group Cc (No. 9), 44 atoms in the conventional cell
Cell: a = 11.096 Å, b = 10.814 Å, c = 7.743 Å, β = 133.95 °
La ×4; neighbours 7 O at 2.34–2.57 Å
Ta ×4; neighbours 6 O at 1.95–2.04 Å
Bi ×4; neighbours 6 O at 2.10–2.74 Å
Bi ×4; neighbours 5 O at 2.16–2.49 Å
O ×4; neighbours 2 Ta at 1.98–2.00 Å, 1 La at 2.57 Å
O ×4; neighbours 1 Bi at 2.16 Å, 2 La at 2.34–2.38 Å
O ×4; neighbours 1 Ta at 1.95 Å, 1 Bi at 2.24 Å, 1 La at 2.52 Å
O ×4; neighbours 1 Ta at 2.00 Å, 2 Bi at 2.47–2.48 Å, 1 La at 2.53 Å
O ×4; neighbours 1 Ta at 2.04 Å, 2 Bi at 2.18–2.61 Å, 1 La at 2.56 Å
O ×4; neighbours 1 Ta at 1.96 Å, 1 Bi at 2.20 Å, 1 La at 2.50 Å
O ×4; neighbours 4 Bi at 2.10–2.74 Å
Volume 167.2 Å³ per formula unit, formation energy -26.68 eV per formula unit

### KSrPrNbO6
Space group F-43m (No. 216), 40 atoms in the conventional cell
Cell: a = 8.336 Å
K ×4; neighbours 12 O at 2.95 Å
Sr ×4; neighbours 12 O at 2.95 Å
Pr ×4; neighbours 6 O at 2.19 Å
Nb ×4; neighbours 6 O at 1.98 Å
O ×24; neighbours 1 Nb at 1.98 Å, 1 Pr at 2.19 Å, 2 K at 2.95 Å, 2 Sr at 2.95 Å
Volume 144.8 Å³ per formula unit, formation energy -29.65 eV per formula unit

### C4H9NO4
Space group P2_1/c (No. 14), 72 atoms in the conventional cell
Cell: a = 5.643 Å, b = 9.394 Å, c = 12.144 Å, β = 111.74 °
H ×4; neighbours 1 O at 1.02 Å
H ×4; neighbours 1 C at 1.08 Å
H ×4; neighbours 1 C at 1.09 Å
H ×4; neighbours 1 C at 1.09 Å
H ×4; neighbours 1 C at 1.09 Å
H ×4; neighbours 1 N at 1.03 Å
H ×4; neighbours 1 N at 1.04 Å
H ×4; neighbours 1 C at 1.09 Å
H ×4; neighbours 1 C at 1.09 Å
C ×4; neighbours 2 O at 1.24–1.26 Å, 1 C at 1.55 Å
C ×4; neighbours 3 H at 1.08 Å, 1 N at 1.48 Å
C ×4; neighbours 3 H at 1.09 Å, 1 N at 1.48 Å
C ×4; neighbours 2 O at 1.22–1.31 Å, 1 C at 1.55 Å
N ×4; neighbours 2 H at 1.03 Å, 2 C at 1.48 Å
O ×4; neighbours 1 C at 1.24 Å
O ×4; neighbours 1 C at 1.26 Å
O ×4; neighbours 1 C at 1.22 Å
O ×4; neighbours 1 H at 1.02 Å, 1 C at 1.31 Å
Volume 149.5 Å³ per formula unit, formation energy -11.44 eV per formula unit


Ternary oxides from La2O3 and oxides of group 5 (±5 kcal/mol)

element  reaction                      energy per formula unit of product (kcal/mol)
V        3 V2O5 + La2O3 -> 2 LaV3O9    -40
Nb       3 Nb2O5 + La2O3 -> 2 LaNb3O9  -20
Ta       3 Ta2O5 + La2O3 -> 2 LaTa3O9  -35


Ternary oxides from Eu2O3 and oxides of group 4 (±4 kcal/mol)

| element | reaction | reaction energy per formula unit formed (kcal/mol) | change in volume (%) |
| --- | --- | --- | --- |
| Ti | 2 TiO2 + Eu2O3 ⟶ Eu2Ti2O7 | -24 | -6.1 |
| Zr | 2 ZrO2 + Eu2O3 ⟶ Eu2Zr2O7 | -5 | -1.3 |
| Hf | 2 HfO2 + Eu2O3 ⟶ Eu2Hf2O7 | -9 | -1.3 |


Solid-state reactions, energies at 0 K

2 Ag2O + TeO3 -> Ag4TeO5
Formation energies (kcal/mol): Ag2O -8; TeO3 -92; Ag4TeO5 -134.
ΔE = 1×(-134) − 2×(-8) − 1×(-92) = -26 ± 7 kcal/mol

4 TiO2 + Ag2O -> Ag2Ti4O9
Formation energies (kcal/mol): TiO2 -226.75; Ag2O -8.31; Ag2Ti4O9 -914.87.
ΔE = 1×(-914.87) − 4×(-226.75) − 1×(-8.31) ≈ 0 ± 6 kcal/mol